# Crystal structures (computed, from a machine-learned potential, ±5 kJ/mol per atom)

TlFeO3
Space group Pnma (No. 62), 20 atoms in the conventional cell
Cell: a = 5.419 Å, b = 7.778 Å, c = 5.297 Å
Tl ×4 at 0.5498 0.7500 0.9844
Fe ×4 at 0.0000 0.5000 0.0000
O ×4 at 0.9433 0.7500 0.1133
O ×8 at 0.8039 0.5614 0.6928
Volume 55.8 Å³ per formula unit, formation energy -608 kJ/mol

---

AlWO3
Space group Pm-3m (No. 221), 5 atoms in the conventional cell
Cell: a = 3.922 Å
Al ×1 at 0.0000 0.0000 0.0000
W ×1 at 0.5000 0.5000 0.5000
O ×3 at 0.5000 0.5000 0.0000
Volume 60.3 Å³ per formula unit, formation energy -732 kJ/mol

---

SrYb3
Space group P6_3/mmc (No. 194), 8 atoms in the conventional cell
Cell: a = 7.957 Å, c = 6.435 Å
Sr ×2 at 0.6667 0.3333 0.2500
Yb ×6 at 0.3274 0.1637 0.7500
Volume 176.4 Å³ per formula unit, formation energy 9 kJ/mol

---

Ba2ScCl7
Space group P2_1 (No. 4), 40 atoms in the conventional cell
Cell: a = 6.829 Å, b = 13.382 Å, c = 12.044 Å, β = 95.86 °
Ba ×2 at 0.7312 0.5451 0.2517
Ba ×2 at 0.2318 0.6366 0.8828
Ba ×2 at 0.1913 0.8683 0.2724
Ba ×2 at 0.7485 0.7857 0.6232
Sc ×2 at 0.3161 0.3436 0.9511
Sc ×2 at 0.7143 0.0784 0.5410
Cl ×2 at 0.6250 0.7686 0.8650
Cl ×2 at 0.4891 0.2087 0.6074
Cl ×2 at 0.9760 0.9453 0.0274
Cl ×2 at 0.7485 0.0174 0.7374
Cl ×2 at 0.1261 0.8355 0.7703
Cl ×2 at 0.5357 0.4871 0.0091
Cl ×2 at 0.8728 0.5872 0.7238
Cl ×2 at 0.9570 0.9534 0.5014
Cl ×2 at 0.3716 0.6477 0.6421
Cl ×2 at 0.5851 0.2350 0.8934
Cl ×2 at 0.0771 0.2067 0.8893
Cl ×2 at 0.0073 0.6985 0.4156
Cl ×2 at 0.3036 0.4125 0.7597
Cl ×2 at 0.4433 0.9521 0.5172
Volume 273.7 Å³ per formula unit, formation energy -2674 kJ/mol

* * *

# Crystal structures (±0.05 eV/atom)

### LiCu2PO4
Space group P1 (No. 1), 32 atoms in the conventional cell
Cell: a = 5.379 Å, b = 6.237 Å, c = 10.107 Å, α = 88.33 °, β = 88.78 °, γ = 87.38 °
Li ×1; neighbours 4 O at 1.93–2.08 Å
Li ×1; neighbours 4 O at 1.92–2.03 Å
Li ×1; neighbours 4 O at 1.93–2.00 Å
Li ×1; neighbours 4 O at 1.94–2.01 Å
Cu ×1; neighbours 4 O at 1.97–2.27 Å
Cu ×1; neighbours 4 O at 2.02–2.17 Å
Cu ×1; neighbours 4 O at 1.98–2.31 Å
Cu ×1; neighbours 4 O at 2.01–2.33 Å
Cu ×1; neighbours 4 O at 1.96–2.22 Å
Cu ×1; neighbours 4 O at 2.04–2.18 Å
Cu ×1; neighbours 4 O at 2.08–2.18 Å
Cu ×1; neighbours 4 O at 2.07–2.23 Å
P ×1; neighbours 4 O at 1.53–1.55 Å
P ×1; neighbours 4 O at 1.53–1.55 Å
P ×1; neighbours 4 O at 1.53–1.55 Å
P ×1; neighbours 4 O at 1.54 Å
O ×1; neighbours 1 P at 1.54 Å, 1 Li at 1.93 Å, 2 Cu at 2.00–2.17 Å
O ×1; neighbours 1 P at 1.53 Å, 1 Li at 1.95 Å, 2 Cu at 2.18–2.27 Å
O ×1; neighbours 1 P at 1.54 Å, 1 Li at 1.95 Å, 2 Cu at 2.04–2.27 Å
O ×1; neighbours 1 P at 1.53 Å, 2 Li at 1.98 Å, 1 Cu at 2.23 Å
O ×1; neighbours 1 P at 1.54 Å, 2 Li at 2.01–2.03 Å, 1 Cu at 2.01 Å
O ×1; neighbours 1 P at 1.55 Å, 1 Li at 1.97 Å, 2 Cu at 2.00–2.14 Å
O ×1; neighbours 1 P at 1.55 Å, 1 Cu at 1.97 Å, 2 Li at 1.99 Å
O ×1; neighbours 1 P at 1.55 Å, 2 Li at 1.98–2.08 Å, 1 Cu at 2.02 Å
O ×1; neighbours 1 P at 1.54 Å, 1 Li at 1.93 Å, 2 Cu at 2.10–2.30 Å
O ×1; neighbours 1 P at 1.54 Å, 3 Cu at 2.04–2.20 Å
O ×1; neighbours 1 P at 1.53 Å, 1 Li at 1.92 Å, 2 Cu at 2.08–2.33 Å
O ×1; neighbours 1 P at 1.53 Å, 1 Li at 1.94 Å, 2 Cu at 2.15–2.31 Å
O ×1; neighbours 1 P at 1.55 Å, 2 Cu at 1.96–2.18 Å, 1 Li at 2.01 Å
O ×1; neighbours 1 P at 1.55 Å, 3 Cu at 1.97–2.11 Å
O ×1; neighbours 1 P at 1.55 Å, 3 Cu at 2.01–2.18 Å
O ×1; neighbours 1 P at 1.55 Å, 3 Cu at 1.98–2.22 Å
Volume 84.6 Å³ per formula unit, formation energy -1.834 eV/atom

### LiBiP4O12
Space group P2_1/c (No. 14), 72 atoms in the conventional cell
Cell: a = 7.140 Å, b = 12.931 Å, c = 11.946 Å, β = 125.83 °
Li ×4; neighbours 4 O at 1.95–2.03 Å
Bi ×4; neighbours 8 O at 2.25–2.70 Å
P ×4; neighbours 4 O at 1.48–1.60 Å
P ×4; neighbours 4 O at 1.48–1.59 Å
P ×4; neighbours 4 O at 1.49–1.59 Å
P ×4; neighbours 4 O at 1.49–1.58 Å
O ×4; neighbours 2 P at 1.59 Å
O ×4; neighbours 1 P at 1.50 Å, 1 Bi at 2.25 Å
O ×4; neighbours 2 P at 1.58 Å
O ×4; neighbours 2 P at 1.59 Å
O ×4; neighbours 1 P at 1.48 Å, 1 Li at 1.95 Å, 1 Bi at 2.65 Å
O ×4; neighbours 1 P at 1.49 Å, 1 Li at 2.03 Å, 1 Bi at 2.65 Å
O ×4; neighbours 1 P at 1.49 Å, 1 Bi at 2.38 Å
O ×4; neighbours 2 P at 1.58 Å
O ×4; neighbours 1 P at 1.49 Å, 1 Li at 2.03 Å, 1 Bi at 2.42 Å
O ×4; neighbours 1 P at 1.48 Å, 1 Li at 2.00 Å, 1 Bi at 2.70 Å
O ×4; neighbours 1 P at 1.48 Å, 1 Bi at 2.33 Å
O ×4; neighbours 1 P at 1.49 Å, 1 Bi at 2.30 Å
Volume 223.6 Å³ per formula unit, formation energy -2.329 eV/atom

### LiMg6Ga
Space group Amm2 (No. 38), 16 atoms in the conventional cell
Cell: a = 4.994 Å, b = 6.248 Å, c = 10.779 Å
Li ×2; neighbours 10 Mg at 3.07–3.13 Å, 2 Ga at 3.12 Å
Mg ×4; neighbours 8 Mg at 3.07–3.14 Å, 2 Li at 3.10–3.13 Å, 2 Ga at 3.11 Å
Mg ×4; neighbours 2 Ga at 3.06 Å, 2 Li at 3.07 Å, 8 Mg at 3.08–3.15 Å
Mg ×2; neighbours 10 Mg at 3.07–3.15 Å, 2 Li at 3.07 Å
Mg ×2; neighbours 10 Mg at 3.08–3.15 Å, 2 Ga at 3.08 Å
Ga ×2; neighbours 10 Mg at 3.06–3.12 Å, 2 Li at 3.12 Å
Volume 168.2 Å³ per formula unit, formation energy -0.049 eV/atom